Crystal structure (calculated, machine-learned potential, ±0.7 kcal/mol per atom)

### W2P3N2Cl15O3
Space group P-1 (No. 2), 100 atoms in the conventional cell
Cell: a = 11.700 Å, b = 12.089 Å, c = 18.953 Å, α = 72.21 °, β = 74.85 °, γ = 85.31 °
P ×2 at 0.7559 0.9933 0.3101; neighbours 1 O at 1.47 Å, 3 Cl at 1.96 Å
P ×2 at 0.3987 0.2285 0.0200; neighbours 1 O at 1.47 Å, 3 Cl at 1.96 Å
P ×2 at 0.0886 0.6955 0.3889; neighbours 1 O at 1.46 Å, 3 Cl at 1.96 Å
P ×2 at 0.6953 0.4126 0.2093; neighbours 1 O at 1.46 Å, 3 Cl at 1.97 Å
P ×2 at 0.7923 0.4923 0.8687; neighbours 1 O at 1.45 Å, 3 Cl at 1.98 Å
P ×2 at 0.7836 0.8899 0.6274; neighbours 1 O at 1.45 Å, 3 Cl at 1.98 Å
W ×2 at 0.8162 0.9469 0.1232; neighbours 2 N at 1.71–2.09 Å, 1 O at 2.29 Å, 3 Cl at 2.30–2.32 Å
W ×2 at 0.1029 0.1134 0.0670; neighbours 2 N at 1.71–2.06 Å, 3 Cl at 2.30–2.34 Å, 1 O at 2.33 Å
W ×2 at 0.3746 0.5534 0.3952; neighbours 2 N at 1.71–2.08 Å, 1 O at 2.27 Å, 3 Cl at 2.30–2.32 Å
W ×2 at 0.6690 0.4094 0.4086; neighbours 2 N at 1.71–2.07 Å, 3 Cl at 2.31 Å, 1 O at 2.32 Å
N ×2 at 0.8378 0.9200 0.0370; neighbours 2 W at 1.71–2.06 Å
N ×2 at 0.9763 0.0336 0.0953; neighbours 2 W at 1.71–2.09 Å
N ×2 at 0.4937 0.5183 0.6030; neighbours 2 W at 1.71–2.07 Å
N ×2 at 0.6565 0.4313 0.4951; neighbours 2 W at 1.71–2.08 Å
Cl ×2 at 0.7416 0.1338 0.0880; neighbours 1 W at 2.32 Å
Cl ×2 at 0.6327 0.8669 0.1873; neighbours 1 W at 2.30 Å
Cl ×2 at 0.9185 0.7867 0.1773; neighbours 1 W at 2.30 Å
Cl ×2 at 0.7167 0.8383 0.3825; neighbours 1 P at 1.96 Å
Cl ×2 at 0.8536 0.0677 0.3524; neighbours 1 P at 1.96 Å
Cl ×2 at 0.6046 0.0795 0.3158; neighbours 1 P at 1.97 Å
Cl ×2 at 0.2317 0.9619 0.1055; neighbours 1 W at 2.34 Å
Cl ×2 at 0.0898 0.1738 0.1734; neighbours 1 W at 2.31 Å
Cl ×2 at 0.0277 0.2809 0.9983; neighbours 1 W at 2.30 Å
Cl ×2 at 0.4619 0.3875 0.9794; neighbours 1 P at 1.97 Å
Cl ×2 at 0.5081 0.1433 0.9573; neighbours 1 P at 1.96 Å
Cl ×2 at 0.4234 0.1667 0.1236; neighbours 1 P at 1.97 Å
Cl ×2 at 0.2530 0.3916 0.4542; neighbours 1 W at 2.32 Å
Cl ×2 at 0.5509 0.2620 0.6410; neighbours 1 W at 2.30 Å
Cl ×2 at 0.3586 0.5641 0.2742; neighbours 1 W at 2.31 Å
Cl ×2 at 0.9833 0.5705 0.3984; neighbours 1 P at 1.96 Å
Cl ×2 at 0.9989 0.2113 0.5456; neighbours 1 P at 1.96 Å
Cl ×2 at 0.8891 0.2035 0.7171; neighbours 1 P at 1.97 Å
Cl ×2 at 0.7363 0.5917 0.3311; neighbours 1 W at 2.31 Å
Cl ×2 at 0.5707 0.2339 0.4548; neighbours 1 W at 2.31 Å
Cl ×2 at 0.8570 0.3293 0.3874; neighbours 1 W at 2.32 Å
Cl ×2 at 0.8386 0.3301 0.1706; neighbours 1 P at 1.97 Å
Cl ×2 at 0.7259 0.5777 0.1535; neighbours 1 P at 1.97 Å
Cl ×2 at 0.5686 0.3679 0.1723; neighbours 1 P at 1.97 Å
Cl ×2 at 0.7812 0.3212 0.8959; neighbours 1 P at 1.98 Å
Cl ×2 at 0.8532 0.5194 0.9506; neighbours 1 P at 1.99 Å
Cl ×2 at 0.9275 0.5336 0.7769; neighbours 1 P at 1.98 Å
Cl ×2 at 0.6893 0.9265 0.5497; neighbours 1 P at 1.99 Å
Cl ×2 at 0.7252 0.0054 0.6843; neighbours 1 P at 1.99 Å
Cl ×2 at 0.7171 0.7409 0.7009; neighbours 1 P at 1.98 Å
O ×2 at 0.8154 0.9920 0.2321; neighbours 1 P at 1.47 Å, 1 W at 2.29 Å
O ×2 at 0.2751 0.2240 0.0171; neighbours 1 P at 1.47 Å, 1 W at 2.33 Å
O ×2 at 0.2000 0.6519 0.4088; neighbours 1 P at 1.46 Å, 1 W at 2.27 Å
O ×2 at 0.6639 0.3852 0.2927; neighbours 1 P at 1.46 Å, 1 W at 2.32 Å
O ×2 at 0.6828 0.5545 0.8597; neighbours 1 P at 1.45 Å
O ×2 at 0.9109 0.8901 0.5960; neighbours 1 P at 1.45 Å
Volume 616.0 Å³ per formula unit, formation energy -622 kcal/mol